## Relaxed crystal structures (computed, machine-learned potential, ±0.9 kcal/mol per atom)

### CaTiP2O7
Space group P-1 (No. 2), 22 atoms in the conventional cell
Cell: a = 6.476 Å, b = 6.555 Å, c = 6.595 Å, α = 83.71 °, β = 66.27 °, γ = 87.65 °
Ca ×2 at 0.7084 0.3848 0.2592; neighbours 8 O at 2.34–2.77 Å
Ti ×2 at 0.7263 0.8521 0.8976; neighbours 6 O at 2.16–2.30 Å
P ×2 at 0.8135 0.8749 0.3673; neighbours 4 O at 1.51–1.62 Å
P ×2 at 0.7678 0.3602 0.7629; neighbours 4 O at 1.50–1.58 Å
O ×2 at 0.9159 0.0843 0.2567; neighbours 1 P at 1.52 Å, 1 Ti at 2.16 Å, 1 Ca at 2.34 Å
O ×2 at 0.7506 0.7614 0.2134; neighbours 1 P at 1.51 Å, 1 Ti at 2.17 Å, 1 Ca at 2.47 Å
O ×2 at 0.6392 0.8787 0.6025; neighbours 1 P at 1.51 Å, 1 Ti at 2.22 Å, 1 Ca at 2.68 Å
O ×2 at 0.3549 0.5554 0.3778; neighbours 1 P at 1.50 Å, 2 Ca at 2.34–2.38 Å
O ×2 at 0.8392 0.5224 0.8713; neighbours 1 P at 1.53 Å, 1 Ti at 2.25 Å, 2 Ca at 2.43–2.77 Å
O ×2 at 0.9854 0.2569 0.5965; neighbours 2 P at 1.58–1.62 Å
O ×2 at 0.3606 0.8089 0.0532; neighbours 1 P at 1.54 Å, 2 Ti at 2.19–2.30 Å, 1 Ca at 2.72 Å
Volume 127.4 Å³ per formula unit, formation energy -725 kcal/mol

### CaTiP2O7
Space group P2_1/c (No. 14), 44 atoms in the conventional cell
Cell: a = 7.412 Å, b = 8.833 Å, c = 9.110 Å, β = 116.78 °
Ca ×4 at 0.2598 0.9448 0.1184; neighbours 7 O at 2.29–3.12 Å
Ti ×4 at 0.7612 0.0620 0.3789; neighbours 6 O at 2.19–2.21 Å
P ×4 at 0.9623 0.7388 0.7710; neighbours 4 O at 1.51–1.59 Å
P ×4 at 0.4656 0.2487 0.0295; neighbours 4 O at 1.51–1.60 Å
O ×4 at 0.2486 0.2074 0.8850; neighbours 2 P at 1.59 Å, 1 Ca at 3.12 Å
O ×4 at 0.9563 0.6167 0.3579; neighbours 1 P at 1.51 Å, 2 Ca at 2.29–2.49 Å
O ×4 at 0.4505 0.3913 0.1151; neighbours 1 P at 1.51 Å, 1 Ti at 2.19 Å, 1 Ca at 2.46 Å
O ×4 at 0.0119 0.0995 0.6228; neighbours 1 P at 1.52 Å, 2 Ti at 2.19–2.21 Å
O ×4 at 0.5115 0.1082 0.1369; neighbours 1 P at 1.52 Å, 1 Ti at 2.19 Å, 1 Ca at 2.30 Å
O ×4 at 0.6060 0.2366 0.4511; neighbours 1 P at 1.51 Å, 1 Ti at 2.19 Å, 1 Ca at 2.31 Å
O ×4 at 0.1129 0.7540 0.2016; neighbours 1 P at 1.51 Å, 1 Ti at 2.21 Å, 1 Ca at 2.31 Å
Volume 133.1 Å³ per formula unit, formation energy -719 kcal/mol

### CaTiVP3O12
Space group Cc (No. 9), 72 atoms in the conventional cell
Cell: a = 14.782 Å, b = 8.520 Å, c = 8.747 Å, β = 124.36 °
Ca ×4 at 0.2519 0.7504 0.0053; neighbours 6 O at 2.35–2.38 Å
Ti ×4 at 0.1029 0.7498 0.5577; neighbours 6 O at 1.87–2.04 Å
V ×4 at 0.3958 0.2497 0.9354; neighbours 6 O at 1.92–2.04 Å
P ×4 at 0.5006 0.4594 0.7467; neighbours 4 O at 1.50–1.56 Å
P ×4 at 0.1444 0.3963 0.7478; neighbours 4 O at 1.51–1.55 Å
P ×4 at 0.3540 0.8929 0.7488; neighbours 4 O at 1.49–1.55 Å
O ×4 at 0.9384 0.9417 0.0751; neighbours 1 P at 1.50 Å, 1 V at 1.92 Å
O ×4 at 0.0416 0.6611 0.0725; neighbours 1 P at 1.51 Å, 1 V at 1.93 Å
O ×4 at 0.5881 0.3589 0.7496; neighbours 1 P at 1.54 Å, 1 Ti at 2.04 Å, 1 Ca at 2.37 Å
O ×4 at 0.8491 0.6424 0.0768; neighbours 1 P at 1.49 Å, 1 V at 1.95 Å
O ×4 at 0.4193 0.3534 0.7508; neighbours 1 P at 1.52 Å, 1 V at 2.04 Å, 1 Ca at 2.35 Å
O ×4 at 0.1519 0.5765 0.7495; neighbours 1 P at 1.54 Å, 1 Ti at 2.04 Å, 1 Ca at 2.38 Å
O ×4 at 0.2422 0.3268 0.7564; neighbours 1 P at 1.53 Å, 1 V at 2.01 Å, 1 Ca at 2.37 Å
O ×4 at 0.1475 0.6458 0.4226; neighbours 1 P at 1.55 Å, 1 Ti at 1.87 Å
O ×4 at 0.3435 0.0706 0.7545; neighbours 1 P at 1.53 Å, 1 V at 2.01 Å, 1 Ca at 2.36 Å
O ×4 at 0.4612 0.1670 0.4260; neighbours 1 P at 1.55 Å, 1 Ti at 1.87 Å
O ×4 at 0.2608 0.8135 0.7496; neighbours 1 P at 1.54 Å, 1 Ti at 2.03 Å, 1 Ca at 2.38 Å
O ×4 at 0.0658 0.9377 0.4250; neighbours 1 P at 1.56 Å, 1 Ti at 1.87 Å
Volume 227.4 Å³ per formula unit, formation energy -1194 kcal/mol

### CaTiWP3O12
Space group Cc (No. 9), 72 atoms in the conventional cell
Cell: a = 15.038 Å, b = 8.657 Å, c = 8.841 Å, β = 124.65 °
Ca ×4 at 0.2526 0.7499 0.0079; neighbours 6 O at 2.35–2.42 Å
Ti ×4 at 0.3964 0.7501 0.4375; neighbours 6 O at 1.97–2.07 Å
P ×4 at 0.3535 0.3948 0.2479; neighbours 4 O at 1.51–1.55 Å
P ×4 at 0.1449 0.8956 0.2464; neighbours 4 O at 1.51–1.56 Å
P ×4 at 0.9990 0.4582 0.2472; neighbours 4 O at 1.50–1.55 Å
W ×4 at 0.1048 0.2504 0.0654; neighbours 6 O at 1.97–2.07 Å
O ×4 at 0.6504 0.6411 0.9201; neighbours 1 P at 1.52 Å, 1 W at 2.00 Å
O ×4 at 0.5629 0.9441 0.9232; neighbours 1 P at 1.54 Å, 1 W at 1.97 Å
O ×4 at 0.3439 0.5700 0.2507; neighbours 1 P at 1.53 Å, 1 Ti at 2.07 Å, 1 Ca at 2.36 Å
O ×4 at 0.4555 0.6656 0.9252; neighbours 1 P at 1.53 Å, 1 W at 1.99 Å
O ×4 at 0.2601 0.3219 0.2507; neighbours 1 P at 1.55 Å, 1 W at 2.04 Å, 1 Ca at 2.42 Å
O ×4 at 0.2392 0.8245 0.2505; neighbours 1 P at 1.53 Å, 1 Ti at 2.07 Å, 1 Ca at 2.36 Å
O ×4 at 0.1566 0.0745 0.2502; neighbours 1 P at 1.56 Å, 1 W at 2.04 Å, 1 Ca at 2.42 Å
O ×4 at 0.4393 0.9468 0.5740; neighbours 1 P at 1.50 Å, 1 Ti at 1.97 Å
O ×4 at 0.0859 0.3553 0.2557; neighbours 1 P at 1.55 Å, 1 W at 2.07 Å, 1 Ca at 2.39 Å
O ×4 at 0.3459 0.6494 0.5762; neighbours 1 P at 1.51 Å, 1 Ti at 1.97 Å
O ×4 at 0.9175 0.3548 0.2493; neighbours 1 P at 1.53 Å, 1 Ti at 2.07 Å, 1 Ca at 2.35 Å
O ×4 at 0.0412 0.1557 0.5718; neighbours 1 P at 1.51 Å, 1 Ti at 1.97 Å
Volume 236.7 Å³ per formula unit, formation energy -1117 kcal/mol

### CaZn2Ti2P2O10
Space group P1 (No. 1), 17 atoms in the conventional cell
Cell: a = 5.413 Å, b = 6.103 Å, c = 7.070 Å, α = 104.83 °, β = 103.88 °, γ = 109.11 °
Ca ×1 at 0.5025 0.0305 0.0094; neighbours 8 O at 2.30–2.94 Å
Ti ×1 at 0.4824 0.9823 0.4844; neighbours 6 O at 1.85–2.04 Å
Ti ×1 at 0.0806 0.4326 0.9522; neighbours 5 O at 2.05–2.13 Å
Zn ×1 at 0.6125 0.5989 0.2000; neighbours 3 O at 2.02–2.16 Å
Zn ×1 at 0.4905 0.4502 0.7938; neighbours 2 O at 2.06–2.16 Å
P ×1 at 0.0092 0.1710 0.3257; neighbours 4 O at 1.52–1.54 Å
P ×1 at 0.9727 0.8216 0.6786; neighbours 4 O at 1.53 Å
O ×1 at 0.8682 0.9038 0.1707; neighbours 1 P at 1.52 Å, 1 Zn at 2.02 Å, 1 Ca at 2.49 Å
O ×1 at 0.3088 0.2305 0.4634; neighbours 1 P at 1.54 Å, 1 Ti at 2.04 Å, 1 Zn at 2.16 Å
O ×1 at 0.1058 0.0885 0.8372; neighbours 1 P at 1.53 Å, 1 Ti at 2.11 Å, 1 Ca at 2.38 Å
O ×1 at 0.6818 0.7586 0.5249; neighbours 1 P at 1.54 Å, 1 Ti at 2.03 Å, 1 Zn at 2.14 Å
O ×1 at 0.1692 0.7942 0.5592; neighbours 1 P at 1.53 Å, 1 Ti at 1.98 Å, 1 Ca at 2.94 Å
O ×1 at 0.9504 0.6479 0.8016; neighbours 1 P at 1.53 Å, 1 Ti at 2.08 Å, 1 Ca at 2.85 Å
O ×1 at 0.8246 0.2030 0.4570; neighbours 1 P at 1.54 Å, 1 Ti at 1.99 Å, 1 Ca at 2.93 Å
O ×1 at 0.9967 0.3358 0.1972; neighbours 1 P at 1.53 Å, 1 Ti at 2.07 Å, 1 Ca at 2.48 Å
O ×1 at 0.6682 0.1987 0.7857; neighbours 2 Ti at 1.99–2.05 Å, 1 Zn at 2.06 Å, 1 Ca at 2.30 Å
O ×1 at 0.3304 0.7812 0.2041; neighbours 2 Ti at 1.85–2.13 Å, 1 Zn at 2.16 Å, 1 Ca at 2.42 Å
Volume 199.5 Å³ per formula unit, formation energy -962 kcal/mol

### CaU2P2O18
Space group P1 (No. 1), 23 atoms in the conventional cell
Cell: a = 6.955 Å, b = 6.958 Å, c = 7.898 Å, α = 75.36 °, β = 75.85 °, γ = 88.56 °
Ca ×1 at 0.7998 0.8686 0.3336; neighbours 8 O at 2.29–3.02 Å
U ×1 at 0.7216 0.7680 0.8825; neighbours 6 O at 1.82–2.25 Å
U ×1 at 0.1676 0.2009 0.0985; neighbours 6 O at 1.78–2.34 Å
P ×1 at 0.6853 0.2198 0.9941; neighbours 4 O at 1.52–1.55 Å
P ×1 at 0.1781 0.7267 0.9975; neighbours 4 O at 1.53–1.55 Å
O ×1 at 0.0486 0.7486 0.8623; neighbours 1 P at 1.54 Å, 1 U at 2.24 Å
O ×1 at 0.3949 0.7825 0.9000; neighbours 1 P at 1.53 Å, 1 U at 2.24 Å
O ×1 at 0.7336 0.0972 0.8540; neighbours 1 P at 1.53 Å, 1 U at 2.25 Å
O ×1 at 0.6989 0.4415 0.9037; neighbours 1 P at 1.52 Å, 1 U at 2.24 Å
O ×1 at 0.8313 0.1710 0.1172; neighbours 1 P at 1.55 Å, 1 U at 2.32 Å, 1 Ca at 2.33 Å
O ×1 at 0.4798 0.1549 0.1207; neighbours 1 P at 1.53 Å, 1 U at 2.23 Å
O ×1 at 0.1021 0.8651 0.1231; neighbours 1 P at 1.55 Å, 1 U at 2.34 Å, 1 Ca at 2.34 Å
O ×1 at 0.1567 0.5143 0.1180; neighbours 1 P at 1.53 Å, 1 U at 2.22 Å
O ×1 at 0.7686 0.8111 0.6380; neighbours 1 U at 1.82 Å, 1 Ca at 2.29 Å
O ×1 at 0.0705 0.1065 0.3390; neighbours 1 U at 1.81 Å, 1 Ca at 2.55 Å
O ×1 at 0.6839 0.7315 0.1266; neighbours 1 U at 1.83 Å, 1 Ca at 2.39 Å
O ×1 at 0.2427 0.2773 0.8589; neighbours 1 U at 1.78 Å
O ×1 at 0.4276 0.7265 0.5076; neighbours 1 O at 1.20 Å, 1 Ca at 2.70 Å
O ×1 at 0.2820 0.7092 0.4551; neighbours 1 O at 1.20 Å
O ×1 at 0.8426 0.4783 0.4647; neighbours 1 O at 1.20 Å, 1 Ca at 2.69 Å
O ×1 at 0.9661 0.4081 0.5436; neighbours 1 O at 1.20 Å
O ×1 at 0.4453 0.2982 0.4579; neighbours 1 O at 1.20 Å
O ×1 at 0.5224 0.1443 0.5074; neighbours 1 O at 1.20 Å, 1 Ca at 3.02 Å
Volume 358.3 Å³ per formula unit, formation energy -1196 kcal/mol